Polymorphs of Sr2YI7 (calculated, ±7 meV/atom)

1) P2_1/c, 381.5 Å³ per formula unit, energy above the lowest 6 meV/atom; a = 7.914 Å, b = 15.896 Å, c = 12.237 Å, β = 97.5 °
   Sr: 8 I at 3.28–3.81 Å
   Y: 7 I at 3.01–3.34 Å
   I: 1 Y at 3.01–3.34 Å, 2 to 3 Sr at 3.28–3.81 Å
2) P2_1, 415.4 Å³ per formula unit, energy above the lowest 0 meV/atom; a = 8.084 Å, b = 14.095 Å, c = 14.700 Å, β = 97.2 °
   Sr: 7 to 8 I at 3.26–3.69 Å
   Y: 6 I at 2.96–3.04 Å
   I: 0 to 1 Y at 2.96–3.04 Å, 2 to 3 Sr at 3.26–3.69 Å


Polymorphs of Sr2YMn2O7 (±8 kJ/mol)

a) I2_12_12_1, 169.7 Å³ per formula unit, energy above the lowest 301.3 kJ/mol; a = 5.213 Å, b = 5.217 Å, c = 24.959 Å
   Sr: 7 O at 2.55–3.02 Å
   Y: 8 O at 2.19–2.65 Å
   Mn: 5 O at 1.84–2.04 Å
   O: 0 to 4 Sr at 2.55–3.02 Å, 0 to 2 Mn at 1.84–2.04 Å, 0 to 2 Y at 2.19–2.65 Å
b) P2_1/m, 143.0 Å³ per formula unit, energy above the lowest 0.0 kJ/mol; a = 5.468 Å, b = 5.396 Å, c = 10.054 Å, β = 105.4 °
   Sr: 9 to 12 O at 2.35–2.95 Å
   Y: 9 O at 2.25–3.20 Å
   Mn: 6 O at 1.91–2.06 Å
   O: 1 to 2 Mn at 1.91–2.06 Å, 0 to 3 Y at 2.25–3.20 Å, 2 to 4 Sr at 2.35–2.95 Å


Polymorphs of Sr2YSbO6 (±7 meV/atom)

a) Fm-3m, 141.0 Å³ per formula unit, relative energy 48 meV/atom
   Sr: 12 O at 2.92 Å
   Y: 6 O at 2.18 Å
   Sb: 6 O at 1.96 Å
   O: 1 Sb at 1.96 Å, 1 Y at 2.18 Å, 4 Sr at 2.92 Å

b) P2_1/c, 138.3 Å³ per formula unit, relative energy 0 meV/atom
   Sr: 10 O at 2.52–3.30 Å
   Y: 6 O at 2.22 Å
   Sb: 6 O at 1.98 Å
   O: 1 Sb at 1.98 Å, 1 Y at 2.22 Å, 4 Sr at 2.52–3.30 Å
   O: 1 Sb at 1.98 Å, 1 Y at 2.22 Å, 3 Sr at 2.55–2.91 Å
   O: 1 Sb at 1.98 Å, 1 Y at 2.23 Å, 3 Sr at 2.54–2.89 Å


Polymorphs of Sr2ZnHg

A) Imm2, 130.0 Å³ per formula unit, relative energy 127 meV/atom
   Sr: 3 Zn at 3.19–3.31 Å, 4 Hg at 3.54–3.83 Å, 7 Sr at 3.77–4.38 Å
   Zn: 2 Hg at 2.78 Å, 6 Sr at 3.19–3.31 Å
   Hg: 2 Zn at 2.78 Å, 8 Sr at 3.54–3.83 Å

B) Fm-3m, 119.5 Å³ per formula unit, relative energy 0 meV/atom
   Sr: 4 Zn at 3.39 Å, 4 Hg at 3.39 Å, 6 Sr at 3.91 Å
   Zn: 8 Sr at 3.39 Å
   Hg: 8 Sr at 3.39 Å


Polymorphs of Sr2ZnReO6 (±6 kJ/mol)

A) P2_1/c, 122.9 Å³ per formula unit, relative energy 0.0 kJ/mol
   Sr: 12 O at 2.52–3.19 Å
   Zn: 6 O at 2.04–2.12 Å
   Re: 6 O at 1.86–1.94 Å
   O: 1 Re at 1.86 Å, 1 Zn at 2.12 Å, 4 Sr at 2.57–3.13 Å
   O: 1 Re at 1.94 Å, 1 Zn at 2.04 Å, 4 Sr at 2.52–3.19 Å
   O: 1 Re at 1.94 Å, 1 Zn at 2.08 Å, 4 Sr at 2.52–3.07 Å

B) C2/m, 122.5 Å³ per formula unit, relative energy 1.9 kJ/mol
   Sr: 12 O at 2.56–3.06 Å
   Zn: 6 O at 2.05–2.10 Å
   Re: 6 O at 1.86–1.94 Å
   O: 1 Re at 1.94 Å, 1 Zn at 2.10 Å, 4 Sr at 2.75 Å
   O: 1 Re at 1.86 Å, 1 Zn at 2.07 Å, 4 Sr at 2.60–3.06 Å
   O: 1 Re at 1.93 Å, 1 Zn at 2.05 Å, 4 Sr at 2.56–3.05 Å


Polymorphs of Sr2ZnTl (±7 meV/atom)

1) Fm-3m, 123.5 Å³ per formula unit, energy above the lowest 0 meV/atom; a = 7.906 Å
   Sr (0.750, 0.250, 0.250): 4 Tl at 3.42 Å, 4 Zn at 3.42 Å, 6 Sr at 3.95 Å
   Tl (0.000, 0.000, 0.000): 8 Sr at 3.42 Å
   Zn (0.500, 0.000, 0.000): 8 Sr at 3.42 Å
2) P4/mmm, 123.8 Å³ per formula unit, energy above the lowest 3 meV/atom; a = 5.623 Å, c = 3.917 Å
   Sr (0.500, 0.000, 0.500): 4 Zn at 3.43 Å, 4 Tl at 3.43 Å, 6 Sr at 3.92–3.98 Å
   Tl (0.000, 0.000, 0.000): 8 Sr at 3.43 Å
   Zn (0.500, 0.500, 0.000): 8 Sr at 3.43 Å